Crystal structures (computed, ±5 kJ/mol per atom)

Sr3TeO6
Space group P-1 (No. 2), 80 atoms in the conventional cell
Cell: a = 11.665 Å, b = 11.694 Å, c = 11.709 Å, α = 119.77 °, β = 119.69 °, γ = 90.29 °
Sr ×2 at 0.7223 0.7197 0.5017; neighbours 7 O at 2.35–2.69 Å
Sr ×2 at 0.2764 0.7786 0.0566; neighbours 7 O at 2.36–2.75 Å
Sr ×2 at 0.2141 0.2687 0.9973; neighbours 7 O at 2.34–2.77 Å
Sr ×2 at 0.7257 0.2668 0.5347; neighbours 9 O at 2.54–3.15 Å
Sr ×2 at 0.3615 0.1276 0.2044; neighbours 9 O at 2.47–3.24 Å
Sr ×2 at 0.3839 0.6088 0.2234; neighbours 9 O at 2.46–3.07 Å
Sr ×2 at 0.8708 0.0754 0.7144; neighbours 9 O at 2.44–3.12 Å
Sr ×2 at 0.6481 0.8827 0.2597; neighbours 9 O at 2.50–3.05 Å
Sr ×2 at 0.9206 0.6293 0.7582; neighbours 8 O at 2.49–2.73 Å
Sr ×2 at 0.6241 0.3503 0.2330; neighbours 9 O at 2.52–3.05 Å
Sr ×2 at 0.8620 0.1337 0.2764; neighbours 10 O at 2.51–3.13 Å
Sr ×2 at 0.1147 0.3693 0.7263; neighbours 10 O at 2.54–3.12 Å
Te ×1 at 0.5000 0.5000 0.5000; neighbours 6 O at 1.91–1.95 Å
Te ×1 at 0.5000 0.0000 0.5000; neighbours 6 O at 1.92–1.95 Å
Te ×1 at 0.0000 0.5000 0.0000; neighbours 6 O at 1.92–1.95 Å
Te ×1 at 0.5000 0.0000 0.0000; neighbours 6 O at 1.90–1.95 Å
Te ×1 at 0.0000 0.0000 0.5000; neighbours 6 O at 1.88–1.95 Å
Te ×1 at 0.0000 0.5000 0.5000; neighbours 6 O at 1.90–1.95 Å
Te ×1 at 0.5000 0.5000 0.0000; neighbours 6 O at 1.91 Å
Te ×1 at 0.0000 0.0000 0.0000; neighbours 6 O at 1.91 Å
O ×2 at 0.4082 0.3802 0.2700; neighbours 1 Te at 1.93 Å, 4 Sr at 2.39–2.97 Å
O ×2 at 0.6726 0.5110 0.5181; neighbours 1 Te at 1.91 Å, 4 Sr at 2.50–3.00 Å
O ×2 at 0.5014 0.3347 0.5021; neighbours 1 Te at 1.95 Å, 4 Sr at 2.49–2.66 Å
O ×2 at 0.6207 0.8917 0.4759; neighbours 1 Te at 1.93 Å, 4 Sr at 2.41–3.07 Å
O ×2 at 0.4804 0.0090 0.3322; neighbours 1 Te at 1.92 Å, 4 Sr at 2.47–3.00 Å
O ×2 at 0.6646 0.1678 0.6630; neighbours 1 Te at 1.95 Å, 4 Sr at 2.49–2.71 Å
O ×2 at 0.1139 0.5760 0.9628; neighbours 1 Te at 1.92 Å, 4 Sr at 2.39–2.95 Å
O ×2 at 0.0087 0.6796 0.1513; neighbours 1 Te at 1.92 Å, 4 Sr at 2.44–3.15 Å
O ×2 at 0.8348 0.4955 0.8288; neighbours 1 Te at 1.95 Å, 4 Sr at 2.46–2.77 Å
O ×2 at 0.3993 0.1288 0.9892; neighbours 1 Te at 1.93 Å, 5 Sr at 2.61–3.07 Å
O ×2 at 0.3564 0.8989 0.9815; neighbours 1 Te at 1.90 Å, 4 Sr at 2.38–2.86 Å
O ×2 at 0.6068 0.1227 0.2333; neighbours 1 Te at 1.95 Å, 5 Sr at 2.54–2.99 Å
O ×2 at 0.8879 0.8697 0.4918; neighbours 1 Te at 1.94 Å, 5 Sr at 2.63–2.85 Å
O ×2 at 0.8847 0.8981 0.2750; neighbours 1 Te at 1.88 Å, 5 Sr at 2.34–3.12 Å
O ×2 at 0.8740 0.1087 0.5027; neighbours 1 Te at 1.95 Å, 5 Sr at 2.56–2.95 Å
O ×2 at 0.1386 0.6017 0.7293; neighbours 1 Te at 1.94 Å, 5 Sr at 2.59–3.13 Å
O ×2 at 0.9177 0.6420 0.5418; neighbours 1 Te at 1.90 Å, 4 Sr at 2.37–2.90 Å
O ×2 at 0.8896 0.3917 0.5171; neighbours 1 Te at 1.95 Å, 5 Sr at 2.55–3.01 Å
O ×2 at 0.3395 0.3967 0.9586; neighbours 1 Te at 1.92 Å, 4 Sr at 2.43–3.05 Å
O ×2 at 0.4431 0.6615 0.0607; neighbours 1 Te at 1.91 Å, 4 Sr at 2.38–3.05 Å
O ×2 at 0.6052 0.5578 0.2184; neighbours 1 Te at 1.92 Å, 4 Sr at 2.39–3.03 Å
O ×2 at 0.0904 0.8694 0.0234; neighbours 1 Te at 1.91 Å, 4 Sr at 2.36–3.24 Å
O ×2 at 0.1025 0.0407 0.9301; neighbours 1 Te at 1.92 Å, 4 Sr at 2.51–2.85 Å
O ×2 at 0.1480 0.1466 0.2161; neighbours 1 Te at 1.91 Å, 4 Sr at 2.35–3.12 Å
Volume 142.0 Å³ per formula unit, formation energy -2565 kJ/mol

CH13B10NS
Space group P2_1/c (No. 14), 104 atoms in the conventional cell
Cell: a = 7.113 Å, b = 14.336 Å, c = 10.832 Å, β = 113.28 °
B ×4 at 0.3491 0.6383 0.0035; neighbours 1 H at 1.19 Å, 5 B at 1.74–1.78 Å
B ×4 at 0.5818 0.6351 0.1481; neighbours 1 H at 1.18 Å, 5 B at 1.73–1.80 Å
B ×4 at 0.4737 0.7436 0.0775; neighbours 1 H at 1.18 Å, 5 B at 1.74–1.77 Å
B ×4 at 0.2043 0.7418 0.9877; neighbours 1 H at 1.19 Å, 5 B at 1.72–1.78 Å
B ×4 at 0.3705 0.5616 0.1333; neighbours 2 H at 1.18–1.31 Å, 4 B at 1.74–1.97 Å
B ×4 at 0.5310 0.6128 0.2886; neighbours 2 H at 1.35 Å, 1 N at 1.43 Å, 3 B at 1.73–1.78 Å
B ×4 at 0.5680 0.7308 0.2512; neighbours 2 H at 1.18–1.30 Å, 4 B at 1.74–1.97 Å
B ×4 at 0.3195 0.8015 0.1444; neighbours 2 H at 1.18–1.32 Å, 4 B at 1.75–1.97 Å
B ×4 at 0.0833 0.7410 0.0975; neighbours 3 H at 1.18–1.33 Å, 3 B at 1.72–1.78 Å
B ×4 at 0.1213 0.6333 0.0288; neighbours 2 H at 1.18–1.32 Å, 4 B at 1.75–1.97 Å
H ×4 at 0.3433 0.6011 0.9044; neighbours 1 B at 1.19 Å
H ×4 at 0.7350 0.6079 0.1421; neighbours 1 B at 1.18 Å
H ×4 at 0.5738 0.7937 0.0412; neighbours 1 B at 1.18 Å
H ×4 at 0.1269 0.7798 0.8823; neighbours 1 B at 1.19 Å
H ×4 at 0.3645 0.4796 0.1227; neighbours 1 B at 1.18 Å
H ×4 at 0.7081 0.7728 0.3282; neighbours 1 B at 1.18 Å
H ×4 at 0.3262 0.8829 0.1615; neighbours 1 B at 1.18 Å
H ×4 at 0.9243 0.7724 0.0863; neighbours 1 B at 1.18 Å
H ×4 at 0.9768 0.5898 0.9599; neighbours 1 B at 1.18 Å
H ×4 at 0.3368 0.5799 0.2409; neighbours 2 B at 1.31–1.35 Å
H ×4 at 0.4687 0.6962 0.3192; neighbours 2 B at 1.30–1.36 Å
H ×4 at 0.2208 0.7690 0.2155; neighbours 2 B at 1.32 Å
H ×4 at 0.0890 0.6530 0.1377; neighbours 2 B at 1.32 Å
C ×4 at 0.7639 0.5404 0.5185; neighbours 1 N at 1.18 Å, 1 S at 1.58 Å
S ×4 at 0.9190 0.5070 0.6615; neighbours 1 C at 1.58 Å
N ×4 at 0.6492 0.5648 0.4104; neighbours 1 C at 1.18 Å, 1 B at 1.43 Å
Volume 253.7 Å³ per formula unit, formation energy -103 kJ/mol

Na4C4Sb2SO16
Space group P1 (No. 1), 54 atoms in the conventional cell
Cell: a = 9.832 Å, b = 9.941 Å, c = 9.973 Å, α = 60.47 °, β = 66.65 °, γ = 61.87 °
Na ×1 at 0.1968 0.8088 0.1997; neighbours 6 O at 2.32–2.52 Å
Na ×1 at 0.3572 0.8126 0.8536; neighbours 5 O at 2.20–2.52 Å
Na ×1 at 0.7616 0.8362 0.0634; neighbours 7 O at 2.28–3.00 Å
Na ×1 at 0.0938 0.3052 0.8190; neighbours 6 O at 2.26–2.56 Å
Na ×1 at 0.6815 0.4359 0.9508; neighbours 6 O at 2.27–2.62 Å
Na ×1 at 0.8604 0.2485 0.7038; neighbours 6 O at 2.13–2.84 Å
Na ×1 at 0.8195 0.0010 0.3529; neighbours 5 O at 2.21–2.52 Å
Na ×1 at 0.9439 0.9187 0.6815; neighbours 6 O at 2.25–2.47 Å
Sb ×1 at 0.3680 0.3711 0.9042; neighbours 5 O at 1.96–2.42 Å
Sb ×1 at 0.4026 0.3664 0.3673; neighbours 4 O at 2.00–2.40 Å
Sb ×1 at 0.8792 0.3957 0.3263; neighbours 4 O at 1.96–2.20 Å
Sb ×1 at 0.3316 0.8947 0.4307; neighbours 4 O at 2.02–2.30 Å
C ×1 at 0.2412 0.6078 0.5719; neighbours 3 O at 1.25–1.34 Å
C ×1 at 0.1320 0.5729 0.0987; neighbours 3 O at 1.24–1.32 Å
C ×1 at 0.1804 0.1048 0.5726; neighbours 3 O at 1.23–1.33 Å
C ×1 at 0.0989 0.1723 0.1591; neighbours 3 O at 1.25–1.36 Å
C ×1 at 0.5349 0.5867 0.6601; neighbours 3 O at 1.23–1.32 Å
C ×1 at 0.5724 0.6129 0.1921; neighbours 3 O at 1.22–1.33 Å
C ×1 at 0.6538 0.2131 0.5482; neighbours 3 O at 1.23–1.33 Å
C ×1 at 0.5355 0.1746 0.1729; neighbours 3 O at 1.22–1.33 Å
S ×1 at 0.7831 0.7089 0.7622; neighbours 4 O at 1.47 Å
S ×1 at 0.9759 0.0178 0.9849; neighbours 4 O at 1.46–1.48 Å
O ×1 at 0.1962 0.7540 0.5801; neighbours 1 C at 1.34 Å, 1 Sb at 2.02 Å, 1 Na at 2.38 Å
O ×1 at 0.2212 0.6295 0.0975; neighbours 1 C at 1.24 Å, 2 Na at 2.34–2.52 Å
O ×1 at 0.2956 0.6035 0.4342; neighbours 1 C at 1.28 Å, 1 Sb at 2.40 Å, 1 Na at 2.41 Å
O ×1 at 0.1664 0.5055 0.9982; neighbours 1 C at 1.32 Å, 1 Sb at 1.96 Å
O ×1 at 0.2292 0.4870 0.6970; neighbours 1 C at 1.25 Å, 1 Na at 2.31 Å, 1 Sb at 2.42 Å
O ×1 at 0.8220 0.8250 0.6000; neighbours 1 S at 1.48 Å, 2 Na at 2.21–2.35 Å
O ×1 at 0.8123 0.7483 0.8702; neighbours 1 S at 1.47 Å, 2 Na at 2.25–2.28 Å
O ×1 at 0.9969 0.5761 0.1962; neighbours 1 C at 1.30 Å, 1 Sb at 2.17 Å, 1 Na at 2.68 Å
O ×1 at 0.2218 0.1842 0.0516; neighbours 1 C at 1.27 Å, 1 Sb at 2.41 Å, 1 Na at 2.56 Å
O ×1 at 0.1328 0.2177 0.6176; neighbours 1 C at 1.23 Å, 2 Na at 2.38–2.39 Å
O ×1 at 0.8809 0.5381 0.7755; neighbours 1 S at 1.47 Å, 2 Na at 2.26–2.31 Å
O ×1 at 0.6164 0.7220 0.8060; neighbours 1 S at 1.48 Å, 2 Na at 2.20–2.36 Å
O ×1 at 0.5232 0.7014 0.5200; neighbours 1 C at 1.30 Å, 1 Sb at 2.07 Å
O ×1 at 0.7048 0.5881 0.2190; neighbours 1 C at 1.32 Å, 1 Sb at 2.02 Å, 1 Na at 2.37 Å
O ×1 at 0.9772 0.3158 0.1539; neighbours 1 C at 1.36 Å, 1 Sb at 1.96 Å
O ×1 at 0.3193 0.9837 0.5869; neighbours 1 C at 1.33 Å, 1 Sb at 2.08 Å, 1 Na at 2.42 Å
O ×1 at 0.6573 0.4673 0.6841; neighbours 1 C at 1.23 Å, 2 Na at 2.13–2.62 Å
O ×1 at 0.4756 0.7507 0.1505; neighbours 1 C at 1.22 Å, 2 Na at 2.41–3.00 Å
O ×1 at 0.1047 0.0913 0.5004; neighbours 1 C at 1.31 Å, 1 Sb at 2.30 Å, 2 Na at 2.44–2.84 Å
O ×1 at 0.0816 0.0399 0.2631; neighbours 1 C at 1.25 Å, 2 Na at 2.32–2.52 Å
O ×1 at 0.8822 0.1950 0.9514; neighbours 1 S at 1.48 Å, 3 Na at 2.27–2.41 Å
O ×1 at 0.1433 0.9961 0.9509; neighbours 1 S at 1.47 Å, 3 Na at 2.28–2.55 Å
O ×1 at 0.5571 0.4798 0.2062; neighbours 1 C at 1.33 Å, 1 Sb at 2.01 Å, 1 Na at 2.51 Å
O ×1 at 0.4092 0.5981 0.7756; neighbours 1 C at 1.32 Å, 1 Sb at 2.12 Å, 1 Na at 2.39 Å
O ×1 at 0.7472 0.2322 0.4096; neighbours 1 C at 1.30 Å, 1 Sb at 2.20 Å, 1 Na at 2.35 Å
O ×1 at 0.9254 0.9182 0.1495; neighbours 1 S at 1.46 Å, 3 Na at 2.25–2.65 Å
O ×1 at 0.9509 0.9700 0.8798; neighbours 1 S at 1.48 Å, 3 Na at 2.31–2.41 Å
O ×1 at 0.4592 0.3292 0.0888; neighbours 1 C at 1.33 Å, 1 Sb at 2.14 Å, 1 Na at 2.48 Å
O ×1 at 0.6980 0.1606 0.6698; neighbours 1 C at 1.23 Å, 2 Na at 2.34–2.47 Å
O ×1 at 0.5605 0.1615 0.2998; neighbours 1 C at 1.32 Å, 1 Sb at 2.13 Å, 1 Na at 2.39 Å
O ×1 at 0.5022 0.2560 0.5529; neighbours 1 C at 1.33 Å, 1 Sb at 2.00 Å
O ×1 at 0.5750 0.0577 0.1377; neighbours 1 C at 1.22 Å, 1 Na at 2.34 Å
Volume 365.4 Å³ per formula unit, formation energy -4362 kJ/mol

MgPrBi2O6
Space group R-3 (No. 148), 120 atoms in the conventional cell
Cell: a = 12.083 Å, c = 14.006 Å
Pr ×9 at 0.6667 0.8333 0.3333; neighbours 6 O at 2.08–2.28 Å
Pr ×3 at 0.0000 0.0000 0.0000; neighbours 6 O at 2.35 Å
Mg ×9 at 0.3333 0.1667 0.1667; neighbours 6 O at 2.05–2.31 Å
Mg ×3 at 0.0000 0.0000 0.5000; neighbours 6 O at 2.13 Å
Bi ×6 at 0.0000 0.0000 0.2971; neighbours 6 O at 2.12–2.84 Å
Bi ×18 at 0.9898 0.5336 0.2686; neighbours 6 O at 2.14–2.90 Å
O ×18 at 0.8594 0.9779 0.3977; neighbours 2 Bi at 2.12–2.77 Å, 1 Mg at 2.13 Å, 1 Pr at 2.28 Å
O ×18 at 0.9696 0.2166 0.2719; neighbours 1 Mg at 2.06 Å, 2 Bi at 2.14–2.84 Å, 1 Pr at 2.25 Å
O ×18 at 0.0370 0.7370 0.2243; neighbours 1 Pr at 2.08 Å, 1 Mg at 2.31 Å, 2 Bi at 2.31–2.90 Å
O ×18 at 0.2027 0.0616 0.0634; neighbours 1 Mg at 2.05 Å, 2 Bi at 2.21–2.39 Å, 1 Pr at 2.35 Å
Volume 147.6 Å³ per formula unit, formation energy -1991 kJ/mol

---

Crystal structure (±0.05 eV per atom)

YScPt2
Space group Fm-3m (No. 225), 16 atoms in the conventional cell
Cell: a = 6.732 Å
Y ×4 at 0.0000 0.0000 0.0000; neighbours 8 Pt at 2.92 Å, 6 Sc at 3.37 Å
Sc ×4 at 0.5000 0.0000 0.0000; neighbours 8 Pt at 2.92 Å, 6 Y at 3.37 Å
Pt ×8 at 0.2500 0.2500 0.2500; neighbours 4 Sc at 2.92 Å, 4 Y at 2.92 Å, 6 Pt at 3.37 Å
Volume 76.3 Å³ per formula unit, formation energy -4.55 eV per formula unit